# Relaxed crystal structures (computed, ±3 kJ/mol per atom)

TiAs2O7
Space group P2_1/c (No. 14), 40 atoms in the conventional cell
Cell: a = 5.069 Å, b = 12.848 Å, c = 9.508 Å, β = 120.89 °
Ti ×4 at 0.1445 0.3454 0.8465; neighbours 6 O at 1.91–1.97 Å
As ×4 at 0.7374 0.3121 0.4395; neighbours 4 O at 1.66–1.74 Å
As ×4 at 0.3751 0.4853 0.1904; neighbours 4 O at 1.66–1.73 Å
O ×4 at 0.6876 0.4395 0.3695; neighbours 2 As at 1.73 Å
O ×4 at 0.8618 0.0352 0.2555; neighbours 1 As at 1.66 Å, 1 Ti at 1.97 Å
O ×4 at 0.4135 0.2766 0.4296; neighbours 1 As at 1.66 Å, 1 Ti at 1.96 Å
O ×4 at 0.8166 0.2570 0.8181; neighbours 1 As at 1.66 Å, 1 Ti at 1.91 Å
O ×4 at 0.0430 0.3202 0.6265; neighbours 1 As at 1.66 Å, 1 Ti at 1.91 Å
O ×4 at 0.2186 0.3849 0.0631; neighbours 1 As at 1.66 Å, 1 Ti at 1.96 Å
O ×4 at 0.4914 0.4261 0.8843; neighbours 1 As at 1.66 Å, 1 Ti at 1.91 Å
Volume 132.9 Å³ per formula unit, formation energy -1900 kJ/mol

Li2V5O10
Space group P1 (No. 1), 17 atoms in the conventional cell
Cell: a = 4.993 Å, b = 5.064 Å, c = 7.556 Å, α = 75.55 °, β = 77.05 °, γ = 77.72 °
Li ×1 at 0.5301 0.7803 0.4052; neighbours 5 O at 1.96–2.44 Å
Li ×1 at 0.4695 0.2120 0.5946; neighbours 5 O at 1.91–2.35 Å
V ×1 at 0.4945 0.9954 0.0049; neighbours 6 O at 1.93–2.04 Å, 1 V at 2.85 Å
V ×1 at 0.0240 0.8597 0.6830; neighbours 6 O at 1.74–2.18 Å, 2 V at 2.80–2.87 Å
V ×1 at 0.9766 0.1362 0.3175; neighbours 6 O at 1.71–2.12 Å, 1 V at 2.80 Å
V ×1 at 0.9575 0.3120 0.8895; neighbours 6 O at 1.76–2.09 Å, 1 V at 2.87 Å
V ×1 at 0.0439 0.6925 0.1021; neighbours 6 O at 1.89–2.11 Å, 1 V at 2.85 Å
O ×1 at 0.2244 0.9563 0.8621; neighbours 4 V at 1.97–2.11 Å, 1 Li at 2.35 Å
O ×1 at 0.7820 0.0530 0.1293; neighbours 4 V at 1.99–2.09 Å, 1 Li at 2.44 Å
O ×1 at 0.7771 0.9184 0.5155; neighbours 2 V at 1.85–1.89 Å, 2 Li at 1.96–2.00 Å
O ×1 at 0.2192 0.0798 0.4922; neighbours 2 V at 1.82–1.92 Å, 2 Li at 1.91–2.04 Å
O ×1 at 0.7871 0.6745 0.9308; neighbours 4 V at 1.92–2.09 Å
O ×1 at 0.2044 0.3250 0.0611; neighbours 4 V at 1.94–2.12 Å
O ×1 at 0.2719 0.8124 0.2256; neighbours 3 V at 1.89–2.10 Å, 1 Li at 2.03 Å
O ×1 at 0.7347 0.2043 0.7810; neighbours 3 V at 1.76–2.18 Å, 1 Li at 2.13 Å
O ×1 at 0.1903 0.5203 0.6829; neighbours 2 V at 1.74–1.95 Å, 1 Li at 2.00 Å
O ×1 at 0.8130 0.4681 0.3228; neighbours 2 V at 1.71–2.04 Å, 1 Li at 2.01 Å
Volume 177.8 Å³ per formula unit, formation energy -4046 kJ/mol


# Relaxed crystal structures (±5 kJ/mol per atom)

SrLaFeTiO6
Space group Fmm2 (No. 42), 40 atoms in the conventional cell
Cell: a = 6.088 Å, b = 6.105 Å, c = 17.552 Å
Sr ×4 at 0.5000 0.0000 0.6900
La ×4 at 0.5000 0.5000 0.8072
Ti ×4 at 0.5000 0.0000 0.9984
Fe ×4 at 0.5000 0.0000 0.5004
O ×8 at 0.2500 0.2500 0.7545
O ×8 at 0.2488 0.5000 0.9395
O ×8 at 0.5000 0.2558 0.5580
Volume 163.1 Å³ per formula unit, formation energy -2736 kJ/mol

Sr5Si2N6
Space group C2/c (No. 15), 52 atoms in the conventional cell
Cell: a = 10.116 Å, b = 6.434 Å, c = 13.320 Å, β = 100.33 °
Sr ×4 at 0.5000 0.1138 0.7500
Sr ×8 at 0.5600 0.7642 0.9959
Sr ×8 at 0.1552 0.0775 0.7147
Si ×8 at 0.7754 0.8658 0.5742
N ×8 at 0.6524 0.9466 0.6439
N ×8 at 0.2776 0.0821 0.5588
N ×8 at 0.9350 0.9496 0.6258
Volume 213.2 Å³ per formula unit, formation energy -1429 kJ/mol

Hf2FeCo
Space group Fm-3m (No. 225), 16 atoms in the conventional cell
Cell: a = 6.298 Å
Hf ×8 at 0.2500 0.2500 0.7500
Fe ×4 at 0.5000 0.5000 0.5000
Co ×4 at 0.5000 0.5000 0.0000
Volume 62.4 Å³ per formula unit, formation energy -136 kJ/mol
Same arrangement of atoms: Sc2TcNi, LiRhHg2, YErRu2, LiScRh2

PmPr3
Space group I4/mmm (No. 139), 8 atoms in the conventional cell
Cell: a = 5.107 Å, c = 10.181 Å
Pm ×2 at 0.0000 0.0000 0.0000
Pr ×4 at 0.0000 0.5000 0.2500
Pr ×2 at 0.5000 0.5000 0.0000
Volume 132.8 Å³ per formula unit, formation energy 7 kJ/mol
Same arrangement of atoms: MgHg3, MgPb3, RbBa3, MgAu3